## Relaxed crystal structures (calculated, machine-learned potential, ±0.05 eV/atom)

CaGe2
Space group P-3m1 (No. 164), 3 atoms in the conventional cell
Cell: a = 3.992 Å, c = 4.975 Å
Ca ×1 at 0.0000 0.0000 0.0000; neighbours 6 Ge at 3.03 Å, 6 Ca at 3.99 Å
Ge ×2 at 0.3333 0.6667 0.3950; neighbours 3 Ge at 2.53 Å, 3 Ca at 3.03 Å
Volume 68.7 Å³ per formula unit, formation energy -0.467 eV/atom

Ca3Ge4
Space group P6_3/m (No. 176), 42 atoms in the conventional cell
Cell: a = 8.687 Å, c = 15.140 Å
Ca ×12 at 0.6658 0.5745 0.1004; neighbours 9 Ge at 2.97–3.44 Å, 6 Ca at 3.64–4.06 Å
Ca ×2 at 0.3333 0.6667 0.2500; neighbours 11 Ge at 3.01–3.36 Å, 6 Ca at 4.05 Å
Ca ×2 at 0.0000 0.0000 0.0000; neighbours 6 Ge at 3.12 Å, 8 Ca at 3.70–3.78 Å
Ca ×2 at 0.0000 0.0000 0.2500; neighbours 9 Ge at 3.01–3.48 Å, 8 Ca at 3.78–4.06 Å
Ge ×12 at 0.6551 0.9105 0.1039; neighbours 2 Ge at 2.49–2.65 Å, 7 Ca at 2.97–3.48 Å
Ge ×6 at 0.9450 0.6291 0.2500; neighbours 3 Ge at 2.49 Å, 6 Ca at 3.01–3.31 Å
Ge ×4 at 0.3333 0.6667 0.0511; neighbours 3 Ge at 2.65 Å, 7 Ca at 3.01–3.44 Å
Ge ×2 at 0.6667 0.3333 0.2500; neighbours 3 Ge at 2.50 Å, 6 Ca at 3.09 Å
Volume 164.9 Å³ per formula unit, formation energy -0.579 eV/atom

Ca5Ge3
Space group I4/mcm (No. 140), 32 atoms in the conventional cell
Cell: a = 7.681 Å, c = 14.751 Å
Ca ×4 at 0.0000 0.0000 0.5000; neighbours 6 Ge at 3.07–3.69 Å, 8 Ca at 3.50 Å
Ca ×16 at 0.6777 0.1777 0.1403; neighbours 5 Ge at 3.03–3.26 Å, 11 Ca at 3.50–4.23 Å
Ge ×4 at 0.5000 0.5000 0.2500; neighbours 10 Ca at 3.26–3.69 Å
Ge ×8 at 0.3814 0.8814 0.5000; neighbours 1 Ge at 2.58 Å, 8 Ca at 3.03–3.11 Å
Volume 217.6 Å³ per formula unit, formation energy -0.652 eV/atom

Ca7Ge
Space group Cm (No. 8), 16 atoms in the conventional cell
Cell: a = 10.398 Å, b = 10.324 Å, c = 7.529 Å, β = 131.16 °
Ca ×4 at 0.7195 0.3183 0.4360; neighbours 1 Ge at 3.13 Å, 11 Ca at 3.59–4.35 Å
Ca ×2 at 0.0083 0.5000 0.9991; neighbours 12 Ca at 3.59–4.25 Å
Ca ×2 at 0.0827 0.5000 0.5370; neighbours 1 Ge at 3.12 Å, 11 Ca at 3.59–4.13 Å
Ca ×4 at 0.7672 0.7642 0.0007; neighbours 1 Ge at 3.18 Å, 10 Ca at 3.59–4.35 Å
Ca ×2 at 0.4703 0.5000 0.5880; neighbours 1 Ge at 3.15 Å, 11 Ca at 3.74–4.25 Å
Ge ×2 at 0.4646 0.5000 0.0018; neighbours 6 Ca at 3.12–3.18 Å
Volume 304.2 Å³ per formula unit, formation energy -0.043 eV/atom